Crystal structure (calculated, ±0.05 eV/atom)

### YbCeHg2
Space group Fm-3m (No. 225), 16 atoms in the conventional cell
Cell: a = 7.540 Å
Yb ×4 at 0.0000 0.0000 0.0000; neighbours 8 Hg at 3.26 Å, 6 Ce at 3.77 Å
Ce ×4 at 0.0000 0.0000 0.5000; neighbours 8 Hg at 3.26 Å, 6 Yb at 3.77 Å
Hg ×8 at 0.7500 0.7500 0.2500; neighbours 4 Ce at 3.26 Å, 4 Yb at 3.26 Å
Volume 107.2 Å³ per formula unit, formation energy -0.641 eV/atom